Crystal structures (calculated, ±0.03 eV/atom)

Li4Fe3SbO8
Space group C2/m (No. 12), 32 atoms in the conventional cell
Cell: a = 10.258 Å, b = 5.985 Å, c = 5.945 Å, β = 123.62 °
Li ×2 at 0.0000 0.5000 0.0000; neighbours 6 O at 2.22–2.31 Å
Li ×4 at 0.2500 0.2500 0.5000; neighbours 6 O at 2.09–2.19 Å
Li ×2 at 0.5000 0.5000 0.0000; neighbours 6 O at 2.15–2.28 Å
Fe ×4 at 0.2500 0.7500 0.0000; neighbours 6 O at 2.04–2.17 Å
Fe ×2 at 0.0000 0.5000 0.5000; neighbours 6 O at 2.00–2.08 Å
Sb ×2 at 0.5000 0.5000 0.5000; neighbours 6 O at 1.96–2.00 Å
O ×4 at 0.2328 0.5000 0.7508; neighbours 3 Fe at 2.00–2.04 Å, 3 Li at 2.19–2.28 Å
O ×8 at 0.0035 0.7585 0.2700; neighbours 1 Sb at 2.00 Å, 2 Fe at 2.08–2.17 Å, 3 Li at 2.11–2.22 Å
O ×4 at 0.7298 0.5000 0.7256; neighbours 1 Sb at 1.96 Å, 3 Li at 2.09–2.31 Å, 2 Fe at 2.14 Å
Volume 152.0 Å³ per formula unit, formation energy -1.883 eV/atom

Li5Fe3Sb2O10
Space group P1 (No. 1), 40 atoms in the conventional cell
Cell: a = 6.786 Å, b = 7.992 Å, c = 8.084 Å, α = 67.09 °, β = 89.19 °, γ = 87.67 °
Li ×1 at 0.7470 0.7569 0.5031; neighbours 6 O at 2.11–2.32 Å
Li ×1 at 0.2460 0.2823 0.4657; neighbours 5 O at 1.90–2.19 Å
Li ×1 at 0.8993 0.3789 0.5545; neighbours 4 O at 2.00–2.30 Å
Li ×1 at 0.3438 0.8528 0.6299; neighbours 5 O at 2.00–2.48 Å
Li ×1 at 0.6062 0.1054 0.4286; neighbours 4 O at 1.99–2.17 Å
Li ×1 at 0.1543 0.6624 0.4062; neighbours 6 O at 2.02–2.39 Å
Li ×1 at 0.4409 0.9398 0.2149; neighbours 5 O at 1.97–2.48 Å
Li ×1 at 0.9569 0.4516 0.1890; neighbours 6 O at 1.89–2.37 Å
Li ×1 at 0.0516 0.5530 0.7909; neighbours 6 O at 2.06–2.43 Å
Li ×1 at 0.5239 0.0103 0.8384; neighbours 5 O at 2.00–2.32 Å
Fe ×1 at 0.7440 0.2455 0.0066; neighbours 6 O at 1.98–2.22 Å
Fe ×1 at 0.3505 0.3448 0.0951; neighbours 6 O at 2.05–2.20 Å
Fe ×1 at 0.1518 0.1510 0.8953; neighbours 6 O at 1.99–2.35 Å
Fe ×1 at 0.2400 0.7484 0.0090; neighbours 6 O at 1.96–2.37 Å
Fe ×1 at 0.8536 0.8438 0.1255; neighbours 6 O at 1.97–2.33 Å
Fe ×1 at 0.6459 0.6508 0.8870; neighbours 6 O at 1.97–2.32 Å
Sb ×1 at 0.5605 0.5504 0.2921; neighbours 6 O at 1.96–2.03 Å
Sb ×1 at 0.0576 0.0591 0.3066; neighbours 6 O at 1.93–2.07 Å
Sb ×1 at 0.9223 0.9603 0.7119; neighbours 5 O at 2.04–2.31 Å
Sb ×1 at 0.4501 0.4438 0.6911; neighbours 6 O at 1.97–2.06 Å
O ×1 at 0.1461 0.9034 0.1747; neighbours 1 Sb at 2.00 Å, 2 Li at 2.08–2.10 Å, 3 Fe at 2.14–2.35 Å
O ×1 at 0.6454 0.4239 0.1328; neighbours 1 Sb at 1.99 Å, 3 Fe at 2.10–2.18 Å, 1 Li at 2.21 Å
O ×1 at 0.3510 0.5760 0.8421; neighbours 1 Sb at 2.00 Å, 2 Li at 2.11–2.21 Å, 3 Fe at 2.16–2.37 Å
O ×1 at 0.8389 0.0676 0.9047; neighbours 3 Fe at 1.97–2.24 Å, 1 Sb at 2.11 Å, 1 Li at 2.32 Å
O ×1 at 0.5473 0.7844 0.0848; neighbours 1 Sb at 1.97 Å, 2 Li at 2.02–2.11 Å, 3 Fe at 2.21–2.32 Å
O ×1 at 0.0526 0.2747 0.0594; neighbours 3 Fe at 2.03–2.18 Å, 1 Sb at 2.07 Å, 2 Li at 2.14–2.43 Å
O ×1 at 0.9473 0.7139 0.9224; neighbours 1 Sb at 2.04 Å, 2 Li at 2.06–2.35 Å, 3 Fe at 2.18–2.33 Å
O ×1 at 0.4532 0.2183 0.9106; neighbours 1 Sb at 1.98 Å, 1 Li at 2.00 Å, 3 Fe at 2.15–2.20 Å
O ×1 at 0.4591 0.6689 0.4592; neighbours 2 Sb at 2.03 Å, 4 Li at 2.12–2.48 Å
O ×1 at 0.9897 0.2410 0.4011; neighbours 3 Li at 1.89–2.03 Å, 1 Sb at 1.93 Å
O ×1 at 0.0663 0.8295 0.5286; neighbours 2 Sb at 2.00–2.31 Å, 4 Li at 2.02–2.40 Å
O ×1 at 0.5466 0.3263 0.5176; neighbours 2 Sb at 2.00–2.06 Å, 2 Li at 2.16 Å
O ×1 at 0.7241 0.4798 0.7451; neighbours 1 Sb at 1.97 Å, 2 Fe at 2.15–2.21 Å, 3 Li at 2.30–2.39 Å
O ×1 at 0.2436 0.9724 0.7926; neighbours 2 Fe at 1.96–1.99 Å, 2 Li at 2.00 Å, 1 Sb at 2.30 Å
O ×1 at 0.7777 0.0146 0.2707; neighbours 1 Sb at 1.99 Å, 3 Li at 2.03–2.48 Å, 2 Fe at 2.16–2.22 Å
O ×1 at 0.2839 0.5195 0.2347; neighbours 1 Sb at 1.99 Å, 2 Fe at 2.03–2.14 Å, 3 Li at 2.10–2.37 Å
O ×1 at 0.8312 0.6003 0.3354; neighbours 1 Sb at 1.96 Å, 4 Li at 2.00–2.39 Å, 1 Fe at 2.03 Å
O ×1 at 0.3424 0.1103 0.3220; neighbours 3 Li at 1.97–2.19 Å, 1 Sb at 2.01 Å, 1 Fe at 2.05 Å
O ×1 at 0.6319 0.8807 0.6738; neighbours 1 Fe at 1.97 Å, 4 Li at 2.03–2.11 Å, 1 Sb at 2.16 Å
O ×1 at 0.1754 0.4034 0.6465; neighbours 1 Sb at 1.97 Å, 4 Li at 2.07–2.22 Å, 1 Fe at 2.24 Å
Volume 201.7 Å³ per formula unit, formation energy -1.814 eV/atom

Li3FeSb4O12
Space group P1 (No. 1), 20 atoms in the conventional cell
Cell: a = 5.173 Å, b = 5.479 Å, c = 7.555 Å, α = 85.82 °, β = 89.79 °, γ = 89.79 °
Li ×1 at 0.4987 0.0499 0.7821; neighbours 6 O at 1.97–2.40 Å
Li ×1 at 0.0008 0.5655 0.7818; neighbours 6 O at 1.98–2.32 Å
Li ×1 at 0.5033 0.0518 0.2767; neighbours 6 O at 1.99–2.36 Å
Fe ×1 at 0.0040 0.5772 0.2793; neighbours 6 O at 2.00–2.27 Å
Sb ×1 at 0.9987 0.9988 0.9899; neighbours 6 O at 1.97–2.07 Å
Sb ×1 at 0.5021 0.4837 0.5034; neighbours 6 O at 1.96–2.10 Å
Sb ×1 at 0.0036 0.9931 0.5006; neighbours 6 O at 1.97–2.09 Å
Sb ×1 at 0.4967 0.4886 0.9912; neighbours 6 O at 1.98–2.01 Å
O ×1 at 0.7042 0.7792 0.4156; neighbours 2 Sb at 2.00–2.08 Å, 1 Li at 2.04 Å, 1 Fe at 2.20 Å
O ×1 at 0.8650 0.9672 0.7446; neighbours 2 Sb at 1.97–2.00 Å, 2 Li at 1.97–2.31 Å
O ×1 at 0.6721 0.1644 0.0487; neighbours 2 Sb at 1.98–2.01 Å, 2 Li at 1.99–2.34 Å
O ×1 at 0.8035 0.2882 0.4150; neighbours 2 Sb at 1.99–2.03 Å, 1 Fe at 2.10 Å, 1 Li at 2.32 Å
O ×1 at 0.1929 0.2960 0.9138; neighbours 2 Sb at 1.97–2.01 Å, 2 Li at 1.99–2.34 Å
O ×1 at 0.6376 0.4674 0.7460; neighbours 2 Sb at 1.96–2.00 Å, 2 Li at 1.98–2.40 Å
O ×1 at 0.3674 0.4638 0.2427; neighbours 1 Fe at 2.00 Å, 2 Sb at 2.01–2.10 Å, 1 Li at 2.36 Å
O ×1 at 0.8169 0.6668 0.0478; neighbours 2 Sb at 1.99–2.07 Å, 1 Fe at 2.03 Å, 1 Li at 2.32 Å
O ×1 at 0.1725 0.6537 0.5467; neighbours 2 Sb at 1.98–2.06 Å, 1 Li at 2.01 Å, 1 Fe at 2.27 Å
O ×1 at 0.2993 0.7891 0.9152; neighbours 2 Li at 1.98–2.26 Å, 2 Sb at 1.98–2.03 Å
O ×1 at 0.1271 0.9603 0.2391; neighbours 2 Sb at 1.99–2.09 Å, 1 Li at 2.04 Å, 1 Fe at 2.20 Å
O ×1 at 0.3336 0.1545 0.5496; neighbours 2 Sb at 1.97–2.01 Å, 2 Li at 2.00–2.34 Å
Volume 213.5 Å³ per formula unit, formation energy -1.756 eV/atom

Li2Fe3SbO8
Space group P6_3mc (No. 186), 28 atoms in the conventional cell
Cell: a = 5.891 Å, c = 9.573 Å
Li ×2 at 0.6667 0.3333 0.4035; neighbours 4 O at 1.94–1.96 Å
Li ×2 at 0.0000 0.0000 0.4884; neighbours 4 O at 1.79–2.00 Å
Fe ×6 at 0.8295 0.6591 0.7132; neighbours 6 O at 1.93–2.07 Å
Sb ×2 at 0.6667 0.3333 0.9870; neighbours 6 O at 1.98–2.02 Å
O ×6 at 0.8318 0.6636 0.0950; neighbours 1 Sb at 1.98 Å, 1 Li at 2.00 Å, 2 Fe at 2.07 Å
O ×6 at 0.5185 0.4815 0.8474; neighbours 1 Li at 1.96 Å, 1 Sb at 2.02 Å, 2 Fe at 2.05 Å
O ×2 at 0.6667 0.3333 0.6064; neighbours 1 Li at 1.94 Å, 3 Fe at 1.95 Å
O ×2 at 0.0000 0.0000 0.8017; neighbours 1 Li at 1.79 Å, 3 Fe at 1.93 Å
Volume 143.9 Å³ per formula unit, formation energy -1.876 eV/atom
Same arrangement of atoms: Li2Fe3TiO8, Li2MnFe3O8, Li2Co3SbO8, Li2Co3MnO8

---

Crystal structures (±0.03 eV per atom)

Li5Fe3Sb2O10
Space group P1 (No. 1), 40 atoms in the conventional cell
Cell: a = 5.301 Å, b = 8.083 Å, c = 10.318 Å, α = 73.14 °, β = 80.89 °, γ = 72.19 °
Li ×1; neighbours 5 O at 2.13–2.20 Å
Li ×1; neighbours 6 O at 2.07–2.40 Å
Li ×1; neighbours 6 O at 2.02–2.48 Å
Li ×1; neighbours 6 O at 2.06–2.34 Å
Li ×1; neighbours 6 O at 2.02–2.41 Å
Li ×1; neighbours 5 O at 1.97–2.41 Å
Li ×1; neighbours 5 O at 1.92–2.18 Å
Li ×1; neighbours 5 O at 2.07–2.28 Å
Li ×1; neighbours 4 O at 1.89–2.33 Å
Li ×1; neighbours 4 O at 2.05–2.19 Å
Fe ×1; neighbours 6 O at 1.98–2.20 Å
Fe ×1; neighbours 6 O at 2.08–2.26 Å
Fe ×1; neighbours 6 O at 2.01–2.24 Å
Fe ×1; neighbours 6 O at 1.95–2.28 Å
Fe ×1; neighbours 6 O at 1.99–2.36 Å
Fe ×1; neighbours 6 O at 2.04–2.22 Å
Sb ×1; neighbours 4 O at 2.02–2.34 Å
Sb ×1; neighbours 6 O at 1.96–2.06 Å
Sb ×1; neighbours 6 O at 1.95–2.03 Å
Sb ×1; neighbours 6 O at 1.95–2.02 Å
O ×1; neighbours 1 Sb at 1.98 Å, 3 Fe at 2.14–2.28 Å, 2 Li at 2.18–2.28 Å
O ×1; neighbours 3 Fe at 1.98–2.36 Å, 1 Li at 2.11 Å, 1 Sb at 2.12 Å
O ×1; neighbours 1 Sb at 2.00 Å, 3 Fe at 2.11–2.19 Å, 1 Li at 2.48 Å
O ×1; neighbours 1 Sb at 2.00 Å, 2 Li at 2.08–2.17 Å, 3 Fe at 2.14–2.25 Å
O ×1; neighbours 1 Sb at 2.06 Å, 2 Li at 2.13–2.19 Å, 3 Fe at 2.15–2.20 Å
O ×1; neighbours 1 Sb at 1.99 Å, 1 Li at 2.08 Å, 3 Fe at 2.15–2.20 Å
O ×1; neighbours 1 Sb at 2.03 Å, 2 Li at 2.07–2.33 Å, 3 Fe at 2.11–2.24 Å
O ×1; neighbours 1 Sb at 1.97 Å, 3 Fe at 2.04–2.26 Å, 1 Li at 2.05 Å
O ×1; neighbours 2 Sb at 1.99–2.34 Å, 4 Li at 2.06–2.23 Å
O ×1; neighbours 2 Sb at 2.01–2.06 Å, 3 Li at 2.10–2.41 Å
O ×1; neighbours 4 Li at 1.89–2.23 Å, 1 Sb at 1.95 Å
O ×1; neighbours 2 Sb at 2.01 Å, 3 Li at 2.11–2.41 Å
O ×1; neighbours 1 Sb at 2.00 Å, 3 Li at 2.02–2.15 Å, 2 Fe at 2.17 Å
O ×1; neighbours 1 Sb at 1.99 Å, 2 Fe at 2.11–2.14 Å, 2 Li at 2.14–2.27 Å
O ×1; neighbours 2 Li at 1.92–2.02 Å, 2 Fe at 1.95–1.99 Å
O ×1; neighbours 1 Sb at 1.97 Å, 3 Li at 2.14–2.40 Å, 2 Fe at 2.14–2.19 Å
O ×1; neighbours 4 Li at 1.97–2.24 Å, 1 Sb at 2.02 Å, 1 Fe at 2.16 Å
O ×1; neighbours 1 Sb at 1.96 Å, 4 Li at 2.07–2.32 Å, 1 Fe at 2.08 Å
O ×1; neighbours 1 Sb at 2.00 Å, 1 Fe at 2.04 Å, 4 Li at 2.06–2.21 Å
O ×1; neighbours 1 Sb at 1.95 Å, 4 Li at 2.01–2.33 Å, 1 Fe at 2.21 Å
Volume 200.8 Å³ per formula unit, formation energy -36.24 eV per formula unit

Li4Fe5SbO12
Space group C2/m (No. 12), 44 atoms in the conventional cell
Cell: a = 5.200 Å, b = 8.976 Å, c = 10.349 Å, β = 99.54 °
Li ×8; neighbours 4 O at 1.91–2.04 Å
Fe ×4; neighbours 6 O at 2.00–2.08 Å
Fe ×4; neighbours 6 O at 2.00–2.05 Å
Fe ×2; neighbours 6 O at 1.97–2.07 Å
Sb ×2; neighbours 6 O at 1.96–1.99 Å
O ×8; neighbours 1 Li at 1.91 Å, 1 Sb at 1.99 Å, 2 Fe at 2.04 Å
O ×8; neighbours 2 Li at 1.99 Å, 3 Fe at 2.00–2.08 Å
O ×4; neighbours 3 Fe at 1.97–2.03 Å, 2 Li at 2.04 Å
O ×4; neighbours 1 Sb at 1.96 Å, 2 Fe at 2.00 Å
Volume 238.1 Å³ per formula unit, formation energy -39.90 eV per formula unit

Li6Fe3Sb3O16
Space group Cm (No. 8), 56 atoms in the conventional cell
Cell: a = 10.327 Å, b = 5.999 Å, c = 9.868 Å, β = 90.01 °
Li ×2; neighbours 6 O at 2.08–2.46 Å
Li ×2; neighbours 4 O at 1.96–2.26 Å
Li ×2; neighbours 4 O at 1.75–2.03 Å
Li ×2; neighbours 4 O at 1.78–1.92 Å
Li ×2; neighbours 3 O at 2.04–2.12 Å
Li ×2; neighbours 4 O at 1.96–2.01 Å
Fe ×2; neighbours 6 O at 1.97–2.10 Å
Fe ×4; neighbours 6 O at 1.87–2.13 Å
Sb ×4; neighbours 6 O at 1.93–2.03 Å
Sb ×2; neighbours 6 O at 1.96–2.01 Å
O ×4; neighbours 1 Fe at 1.90 Å, 2 Li at 1.92–2.08 Å, 1 Sb at 2.01 Å
O ×2; neighbours 2 Sb at 1.99 Å, 2 Li at 2.01–2.43 Å
O ×2; neighbours 2 Sb at 2.03 Å, 1 Fe at 2.10 Å, 1 Li at 2.26 Å
O ×2; neighbours 1 Li at 1.78 Å, 2 Sb at 2.03 Å, 1 Fe at 2.05 Å
O ×2; neighbours 1 Li at 1.75 Å, 1 Sb at 1.96 Å, 2 Fe at 2.09 Å
O ×4; neighbours 1 Sb at 1.93 Å, 2 Li at 1.96–2.46 Å, 1 Fe at 1.97 Å
O ×2; neighbours 2 Sb at 2.00 Å, 2 Li at 2.03–2.12 Å
O ×2; neighbours 2 Li at 1.87–2.26 Å, 2 Fe at 1.90 Å
O ×4; neighbours 1 Fe at 1.88 Å, 1 Li at 1.96 Å, 1 Sb at 1.99 Å
O ×2; neighbours 1 Sb at 1.97 Å, 1 Li at 2.01 Å, 2 Fe at 2.13 Å
O ×4; neighbours 2 Li at 1.89–2.04 Å, 1 Sb at 1.94 Å, 1 Fe at 2.03 Å
O ×2; neighbours 2 Fe at 1.87 Å, 1 Li at 2.02 Å
Volume 305.6 Å³ per formula unit, formation energy -49.78 eV per formula unit

LiFeSbO4
Space group P4_322 (No. 95), 28 atoms in the conventional cell
Cell: a = 6.113 Å, c = 8.378 Å
Li ×4; neighbours 6 O at 1.98–2.33 Å
Fe ×4; neighbours 4 O at 1.93–2.09 Å
Sb ×4; neighbours 6 O at 1.92–2.04 Å
O ×8; neighbours 1 Sb at 1.92 Å, 1 Fe at 1.93 Å, 2 Li at 1.98–2.14 Å
O ×8; neighbours 2 Sb at 2.00–2.04 Å, 1 Fe at 2.09 Å, 1 Li at 2.33 Å
Volume 78.3 Å³ per formula unit, formation energy -12.55 eV per formula unit
Same arrangement of atoms: LiFeTiO4, LiCuTeO4, LiSnVO4, LiFeSnO4